## Crystal structures (calculated, ±3 kJ/mol per atom)

Na3La2Ge2P5SO24
Space group P1 (No. 1), 111 atoms in the conventional cell
Cell: a = 8.591 Å, b = 8.600 Å, c = 22.309 Å, α = 90.93 °, β = 90.67 °, γ = 119.07 °
Na: neighbours 5 to 8 O at 2.23–3.02 Å
La: neighbours 7 to 9 O at 2.26–3.41 Å
Ge: neighbours 5 to 6 O at 1.76–1.99 Å
P: neighbours 4 O at 1.49–1.59 Å
S: neighbours 4 O at 1.42–1.55 Å
O: neighbours 0 to 1 S at 1.42–1.55 Å, 0 to 1 Ge at 1.76–1.99 Å, 0 to 2 La at 2.26–3.41 Å, 0 to 1 P at 1.49–1.59 Å, 0 to 2 Na at 2.23–3.02 Å
Volume 480.1 Å³ per formula unit, formation energy -9104 kJ/mol

InBi37Br48
Space group P6_3 (No. 173), 172 atoms in the conventional cell
Cell: a = 22.327 Å, c = 12.990 Å
In ×2; neighbours 5 Br at 2.57–2.63 Å
Bi ×6; neighbours 2 Br at 3.51–3.57 Å
Bi ×6; neighbours 4 Br at 3.43–3.54 Å
Bi ×6; neighbours 3 Br at 3.20–3.56 Å
Bi ×6; neighbours 3 Br at 3.38–3.59 Å
Bi ×6; neighbours 6 Br at 2.69–3.28 Å
Bi ×6; neighbours 2 Br at 3.35–3.43 Å
Bi ×6; neighbours 3 Br at 3.26–3.31 Å
Bi ×6; neighbours 6 Br at 2.72–3.11 Å
Bi ×6; neighbours 2 Br at 3.39–3.54 Å
Bi ×6; neighbours 6 Br at 2.68–3.05 Å
Bi ×6; neighbours 4 Br at 3.21–3.57 Å
Bi ×6; neighbours 3 Br at 3.34–3.58 Å
Bi ×2; neighbours 7 Br at 2.73–3.26 Å
Br ×6; neighbours 1 Bi at 2.68 Å
Br ×6; neighbours 3 Bi at 2.76–3.56 Å
Br ×6; neighbours 4 Bi at 2.77–3.57 Å
Br ×6; neighbours 3 Bi at 2.80–3.54 Å
Br ×6; neighbours 3 Bi at 2.69–3.57 Å
Br ×6; neighbours 3 Bi at 2.91–3.56 Å
Br ×6; neighbours 3 Bi at 2.73–3.58 Å
Br ×6; neighbours 2 Bi at 2.72–3.34 Å
Br ×6; neighbours 3 Bi at 2.80–3.39 Å
Br ×6; neighbours 4 Bi at 2.74–3.59 Å
Br ×6; neighbours 4 Bi at 2.80–3.45 Å
Br ×2; neighbours 1 In at 2.63 Å, 1 Bi at 3.26 Å
Br ×2; neighbours 3 Bi at 3.05 Å
Br ×6; neighbours 3 Bi at 2.95–3.31 Å
Br ×6; neighbours 3 Bi at 2.95–3.35 Å
Br ×6; neighbours 4 Bi at 2.95–3.44 Å
Br ×6; neighbours 1 In at 2.57 Å, 1 Bi at 3.28 Å
Br ×2; neighbours 1 In at 2.62 Å, 3 Bi at 3.51 Å
Volume 2803.8 Å³ per formula unit, formation energy -4268 kJ/mol

## Crystal structures (±5 kJ/mol per atom)

### DyTmRu2
Space group Fm-3m (No. 225), 16 atoms in the conventional cell
Cell: a = 6.690 Å
Dy ×4 at 0.0000 0.5000 0.5000; neighbours 8 Ru at 2.90 Å, 6 Tm at 3.34 Å, 12 Dy at 4.73 Å
Tm ×4 at 0.5000 0.5000 0.5000; neighbours 8 Ru at 2.90 Å, 6 Dy at 3.34 Å, 12 Tm at 4.73 Å
Ru ×8 at 0.2500 0.7500 0.2500; neighbours 4 Tm at 2.90 Å, 4 Dy at 2.90 Å, 6 Ru at 3.34 Å
Volume 74.9 Å³ per formula unit, formation energy -133 kJ/mol

### Cs2NaTlCl6
Space group Fm-3m (No. 225), 40 atoms in the conventional cell
Cell: a = 10.511 Å
Cs ×8 at 0.2500 0.7500 0.2500; neighbours 12 Cl at 3.72 Å
Na ×4 at 0.0000 0.0000 0.5000; neighbours 6 Cl at 2.70 Å
Tl ×4 at 0.0000 0.5000 0.5000; neighbours 6 Cl at 2.55 Å
Cl ×24 at 0.2430 0.5000 0.5000; neighbours 1 Tl at 2.55 Å, 1 Na at 2.70 Å, 4 Cs at 3.72 Å
Volume 290.3 Å³ per formula unit, formation energy -1700 kJ/mol